## Crystal structures (calculated, ±0.03 eV/atom)

### MoWSeS3
Space group P3m1 (No. 156), 12 atoms in the conventional cell
Cell: a = 3.178 Å, c = 33.833 Å
Mo ×1 at 0.3333 0.6667 0.0964; neighbours 6 S at 2.40 Å
Mo ×1 at 0.6667 0.3333 0.2833; neighbours 6 Se at 2.50 Å
W ×1 at 0.3333 0.6667 0.4705; neighbours 6 S at 2.41 Å
W ×1 at 0.6667 0.3333 0.6527; neighbours 6 S at 2.41 Å
Se ×1 at 0.3333 0.6667 0.3335; neighbours 3 Mo at 2.50 Å
Se ×1 at 0.3333 0.6667 0.2331; neighbours 3 Mo at 2.50 Å
S ×1 at 0.3333 0.6667 0.6988; neighbours 3 W at 2.41 Å
S ×1 at 0.6667 0.3333 0.0505; neighbours 3 Mo at 2.40 Å
S ×1 at 0.6667 0.3333 0.4244; neighbours 3 W at 2.41 Å
S ×1 at 0.6667 0.3333 0.1423; neighbours 3 Mo at 2.40 Å
S ×1 at 0.6667 0.3333 0.5166; neighbours 3 W at 2.41 Å
S ×1 at 0.3333 0.6667 0.6065; neighbours 3 W at 2.41 Å
Volume 147.9 Å³ per formula unit, formation energy -0.851 eV/atom

### Mo3WSe4S4
Space group P3m1 (No. 156), 12 atoms in the conventional cell
Cell: a = 3.210 Å, c = 34.402 Å
Mo ×1 at 0.6667 0.3333 0.0978; neighbours 6 S at 2.41 Å
Mo ×1 at 0.0000 0.0000 0.2812; neighbours 6 Se at 2.51 Å
Mo ×1 at 0.0000 0.0000 0.6537; neighbours 6 S at 2.41 Å
W ×1 at 0.6667 0.3333 0.4703; neighbours 6 Se at 2.51 Å
Se ×1 at 0.6667 0.3333 0.3302; neighbours 3 Mo at 2.51 Å
Se ×1 at 0.0000 0.0000 0.4210; neighbours 3 W at 2.51 Å
Se ×1 at 0.0000 0.0000 0.5196; neighbours 3 W at 2.51 Å
Se ×1 at 0.6667 0.3333 0.2321; neighbours 3 Mo at 2.51 Å
S ×1 at 0.6667 0.3333 0.6985; neighbours 3 Mo at 2.41 Å
S ×1 at 0.0000 0.0000 0.0529; neighbours 3 Mo at 2.41 Å
S ×1 at 0.0000 0.0000 0.1427; neighbours 3 Mo at 2.41 Å
S ×1 at 0.6667 0.3333 0.6088; neighbours 3 Mo at 2.41 Å
Volume 307.0 Å³ per formula unit, formation energy -0.798 eV/atom

### MoWSeS3
Space group P3m1 (No. 156), 12 atoms in the conventional cell
Cell: a = 3.178 Å, c = 33.787 Å
Mo ×1 at 0.0000 0.0000 0.4675; neighbours 6 Se at 2.50 Å
Mo ×1 at 0.3333 0.6667 0.2806; neighbours 6 S at 2.40 Å
W ×1 at 0.0000 0.0000 0.0992; neighbours 6 S at 2.41 Å
W ×1 at 0.3333 0.6667 0.6556; neighbours 6 S at 2.41 Å
Se ×1 at 0.3333 0.6667 0.4172; neighbours 3 Mo at 2.50 Å
Se ×1 at 0.3333 0.6667 0.5178; neighbours 3 Mo at 2.50 Å
S ×1 at 0.0000 0.0000 0.3266; neighbours 3 Mo at 2.40 Å
S ×1 at 0.0000 0.0000 0.7017; neighbours 3 W at 2.41 Å
S ×1 at 0.3333 0.6667 0.0531; neighbours 3 W at 2.41 Å
S ×1 at 0.3333 0.6667 0.1454; neighbours 3 W at 2.41 Å
S ×1 at 0.0000 0.0000 0.2346; neighbours 3 Mo at 2.40 Å
S ×1 at 0.0000 0.0000 0.6094; neighbours 3 W at 2.41 Å
Volume 147.7 Å³ per formula unit, formation energy -0.852 eV/atom

* * *

## Crystal structures (±3 kJ/mol per atom)

### MoWSe3S
Space group P3m1 (No. 156), 12 atoms in the conventional cell
Cell: a = 3.245 Å, c = 34.660 Å
Mo ×1 at 0.6667 0.3333 0.0991; neighbours 6 S at 2.42 Å
Mo ×1 at 0.6667 0.3333 0.4678; neighbours 6 Se at 2.51 Å
W ×1 at 0.0000 0.0000 0.2806; neighbours 6 Se at 2.52 Å
W ×1 at 0.0000 0.0000 0.6555; neighbours 6 Se at 2.52 Å
Se ×1 at 0.6667 0.3333 0.3291; neighbours 3 W at 2.52 Å
Se ×1 at 0.6667 0.3333 0.7040; neighbours 3 W at 2.52 Å
Se ×1 at 0.0000 0.0000 0.4194; neighbours 3 Mo at 2.51 Å
Se ×1 at 0.0000 0.0000 0.5161; neighbours 3 Mo at 2.51 Å
Se ×1 at 0.6667 0.3333 0.2320; neighbours 3 W at 2.52 Å
Se ×1 at 0.6667 0.3333 0.6068; neighbours 3 W at 2.52 Å
S ×1 at 0.0000 0.0000 0.0549; neighbours 3 Mo at 2.42 Å
S ×1 at 0.0000 0.0000 0.1434; neighbours 3 Mo at 2.42 Å
Volume 158.0 Å³ per formula unit, formation energy -417 kJ/mol

### MoWSe3S
Space group P3m1 (No. 156), 12 atoms in the conventional cell
Cell: a = 3.243 Å, c = 34.658 Å
Mo ×1 at 0.3333 0.6667 0.4678; neighbours 6 Se at 2.51 Å
Mo ×1 at 0.6667 0.3333 0.2809; neighbours 6 Se at 2.51 Å
W ×1 at 0.3333 0.6667 0.0989; neighbours 6 S at 2.42 Å
W ×1 at 0.6667 0.3333 0.6554; neighbours 6 Se at 2.52 Å
Se ×1 at 0.3333 0.6667 0.3292; neighbours 3 Mo at 2.51 Å
Se ×1 at 0.3333 0.6667 0.7039; neighbours 3 W at 2.52 Å
Se ×1 at 0.6667 0.3333 0.4194; neighbours 3 Mo at 2.51 Å
Se ×1 at 0.6667 0.3333 0.5161; neighbours 3 Mo at 2.51 Å
Se ×1 at 0.3333 0.6667 0.2325; neighbours 3 Mo at 2.51 Å
Se ×1 at 0.3333 0.6667 0.6068; neighbours 3 W at 2.52 Å
S ×1 at 0.6667 0.3333 0.0545; neighbours 3 W at 2.42 Å
S ×1 at 0.6667 0.3333 0.1433; neighbours 3 W at 2.42 Å
Volume 157.8 Å³ per formula unit, formation energy -426 kJ/mol

### MoW2Se2S4
Space group P-6m2 (No. 187), 9 atoms in the conventional cell
Cell: a = 3.188 Å, c = 27.925 Å
Mo ×1 at 0.6667 0.3333 0.5000; neighbours 6 Se at 2.50 Å
W ×2 at 0.3333 0.6667 0.2727; neighbours 6 S at 2.41 Å
Se ×2 at 0.3333 0.6667 0.5607; neighbours 3 Mo at 2.50 Å
S ×2 at 0.6667 0.3333 0.2170; neighbours 3 W at 2.41 Å
S ×2 at 0.6667 0.3333 0.6715; neighbours 3 W at 2.41 Å
Volume 245.7 Å³ per formula unit, formation energy -709 kJ/mol